Crystal structure (calculated, from a machine-learned potential, ±5 kJ/mol per atom)

### TiFeGe2
Space group Pbam (No. 55), 48 atoms in the conventional cell
Cell: a = 8.838 Å, b = 9.854 Å, c = 7.760 Å
Ti ×8 at 0.3279 0.5483 0.2393; neighbours 8 Ge at 2.59–2.87 Å, 4 Fe at 2.92–3.03 Å, 4 Ti at 3.19–3.71 Å
Ti ×4 at 0.3353 0.8204 0.0000; neighbours 7 Ge at 2.64–2.81 Å, 6 Fe at 2.97–3.05 Å, 4 Ti at 3.25 Å
Fe ×8 at 0.0897 0.7539 0.2487; neighbours 6 Ge at 2.34–2.53 Å, 1 Fe at 2.63 Å, 5 Ti at 2.92–3.05 Å
Fe ×4 at 0.5000 0.0000 0.2440; neighbours 6 Ge at 2.41–2.49 Å, 2 Fe at 2.63 Å, 4 Ti at 2.94–2.97 Å
Ge ×8 at 0.3373 0.8186 0.3402; neighbours 3 Fe at 2.39–2.45 Å, 1 Ge at 2.48 Å, 3 Ti at 2.64–2.81 Å
Ge ×4 at 0.0403 0.8804 0.0000; neighbours 2 Fe at 2.34 Å, 2 Ge at 2.46–2.87 Å, 6 Ti at 2.67–2.75 Å
Ge ×4 at 0.0403 0.8793 0.5000; neighbours 2 Fe at 2.35 Å, 1 Ge at 2.48 Å, 4 Ti at 2.85–2.87 Å
Ge ×4 at 0.1317 0.6009 0.0000; neighbours 4 Fe at 2.43–2.48 Å, 5 Ti at 2.59–2.81 Å, 1 Ge at 2.87 Å
Ge ×4 at 0.1329 0.5946 0.5000; neighbours 4 Fe at 2.49–2.53 Å, 2 Ti at 2.70 Å
Volume 56.3 Å³ per formula unit, formation energy -165 kJ/mol